## Crystal structure (calculated, machine-learned potential, ±4 kJ/mol per atom)

CeU4O10
Space group R-3m (No. 166), 45 atoms in the conventional cell
Cell: a = 3.856 Å, c = 46.794 Å
Ce ×3 at 0.3333 0.6667 0.6667
U ×6 at 0.6667 0.3333 0.9334
U ×6 at 0.3333 0.6667 0.8667
O ×6 at 0.3333 0.6667 0.7200
O ×6 at 0.6667 0.3333 0.7842
O ×6 at 0.0000 0.0000 0.8499
O ×6 at 0.6667 0.3333 0.9803
O ×6 at 0.3333 0.6667 0.9153
Volume 200.9 Å³ per formula unit, formation energy -5490 kJ/mol